Relaxed crystal structures (calculated, from a machine-learned potential, ±1.2 kcal/mol per atom)

### U3O11
Space group Immm (No. 71), 56 atoms in the conventional cell
Cell: a = 7.267 Å, b = 11.478 Å, c = 14.643 Å
U ×8 at 0.5000 0.6871 0.2388
U ×4 at 0.0000 0.5000 0.7600
O ×16 at 0.1761 0.3652 0.7565
O ×4 at 0.5000 0.5000 0.2108
O ×8 at 0.0000 0.1599 0.8578
O ×8 at 0.5000 0.7179 0.1203
O ×4 at 0.0000 0.5000 0.8993
O ×4 at 0.0000 0.5000 0.5411
Volume 305.3 Å³ per formula unit, formation energy -784 kcal/mol

### MgEuH4
Space group Cmc2_1 (No. 36), 24 atoms in the conventional cell
Cell: a = 3.908 Å, b = 13.229 Å, c = 5.465 Å
Eu ×4 at 0.0000 0.3485 0.2387
Mg ×4 at 0.0000 0.0853 0.1941
H ×4 at 0.0000 0.1696 0.4712
H ×4 at 0.0000 0.2018 0.9876
H ×4 at 0.0000 0.4253 0.6622
H ×4 at 0.5000 0.4595 0.3472
Volume 70.6 Å³ per formula unit, formation energy -65 kcal/mol

### Li2MnF5
Space group C2/c (No. 15), 32 atoms in the conventional cell
Cell: a = 9.874 Å, b = 4.926 Å, c = 7.316 Å, β = 112.12 °
Li ×8 at 0.1354 0.4906 0.7426
Mn ×4 at 0.5000 0.5000 0.0000
F ×4 at 0.0000 0.2100 0.2500
F ×8 at 0.0856 0.6878 0.4534
F ×8 at 0.1799 0.1501 0.6472
Volume 82.4 Å³ per formula unit, formation energy -553 kcal/mol

### SrCuO2
Space group R-3m (No. 166), 12 atoms in the conventional cell
Cell: a = 3.821 Å, c = 17.564 Å
Sr ×3 at 0.0000 0.0000 0.5000
Cu ×3 at 0.3333 0.6667 0.6667
O ×6 at 0.3333 0.6667 0.5684
Volume 74.0 Å³ per formula unit, formation energy -160 kcal/mol
Same arrangement of atoms: CuYO2

### SrTi11O20
Space group P-1 (No. 2), 64 atoms in the conventional cell
Cell: a = 7.118 Å, b = 7.629 Å, c = 13.077 Å, α = 90.22 °, β = 92.91 °, γ = 103.85 °
Sr ×2 at 0.4593 0.8132 0.7589
Ti ×2 at 0.0387 0.4289 0.7071
Ti ×2 at 0.6943 0.8006 0.4198
Ti ×2 at 0.6818 0.9222 0.9977
Ti ×2 at 0.3517 0.6351 0.2858
Ti ×2 at 0.6792 0.0662 0.5601
Ti ×2 at 0.9967 0.7022 0.8757
Ti ×2 at 0.9771 0.7908 0.6326
Ti ×2 at 0.3268 0.5835 0.5107
Ti ×2 at 0.3382 0.4299 0.9294
Ti ×2 at 0.0073 0.9318 0.2034
Ti ×2 at 0.3191 0.7098 0.0868
O ×2 at 0.5044 0.3162 0.0329
O ×2 at 0.8531 0.5960 0.7328
O ×2 at 0.8775 0.1177 0.2324
O ×2 at 0.8440 0.2590 0.7974
O ×2 at 0.5021 0.8215 0.5358
O ×2 at 0.8343 0.8194 0.0964
O ×2 at 0.5143 0.0476 0.9040
O ×2 at 0.4989 0.5909 0.1767
O ×2 at 0.8520 0.7659 0.3044
O ×2 at 0.4903 0.4544 0.6020
O ×2 at 0.1723 0.6685 0.4037
O ×2 at 0.1672 0.8244 0.9773
O ×2 at 0.8256 0.5347 0.9523
O ×2 at 0.8402 0.0523 0.4456
O ×2 at 0.8348 0.4500 0.1667
O ×2 at 0.1748 0.0475 0.3323
O ×2 at 0.1735 0.6191 0.6275
O ×2 at 0.8236 0.6727 0.5202
O ×2 at 0.1741 0.1153 0.1236
O ×2 at 0.4940 0.8768 0.3326
Volume 344.3 Å³ per formula unit, formation energy -2399 kcal/mol

### BiAuCl6
Space group P-1 (No. 2), 32 atoms in the conventional cell
Cell: a = 6.882 Å, b = 10.055 Å, c = 13.631 Å, α = 105.18 °, β = 94.75 °, γ = 109.90 °
Bi ×2 at 0.6084 0.9292 0.6204
Bi ×2 at 0.0330 0.6850 0.1296
Au ×2 at 0.3012 0.6350 0.7687
Au ×1 at 0.5000 0.5000 0.5000
Au ×1 at 0.0000 0.0000 0.0000
Cl ×2 at 0.7525 0.0928 0.9624
Cl ×2 at 0.7410 0.1548 0.2432
Cl ×2 at 0.7466 0.8015 0.0249
Cl ×2 at 0.5970 0.1863 0.7365
Cl ×2 at 0.3385 0.4197 0.7753
Cl ×2 at 0.2728 0.6199 0.4981
Cl ×2 at 0.7740 0.7134 0.5106
Cl ×2 at 0.7575 0.0467 0.4852
Cl ×2 at 0.6430 0.7325 0.7536
Cl ×2 at 0.9895 0.0552 0.7239
Cl ×2 at 0.9570 0.5364 0.7838
Cl ×2 at 0.7326 0.4329 0.9784
Volume 210.1 Å³ per formula unit, formation energy -127 kcal/mol